## Relaxed crystal structure (calculated, ±0.7 kcal/mol per atom)

Fe3O4
Space group P2/m (No. 10), 7 atoms in the conventional cell
Cell: a = 5.032 Å, b = 2.998 Å, c = 5.067 Å, β = 105.73 °
Fe ×1 at 0.5000 0.5000 0.5000; neighbours 6 O at 1.99–2.01 Å
Fe ×1 at 0.5000 0.0000 0.0000; neighbours 6 O at 2.02–2.22 Å
Fe ×1 at 0.0000 0.0000 0.5000; neighbours 6 O at 2.03–2.06 Å
O ×2 at 0.7188 0.0000 0.7203; neighbours 4 Fe at 2.01–2.03 Å
O ×2 at 0.7649 0.5000 0.2717; neighbours 5 Fe at 1.99–2.22 Å
Volume 73.6 Å³ per formula unit, formation energy −246 kcal/mol